# Crystal structures (computed, machine-learned potential, ±0.05 eV/atom)

### Ca4Al2H22CO20
Space group P1 (No. 1), 49 atoms in the conventional cell
Cell: a = 6.384 Å, b = 8.598 Å, c = 10.805 Å, α = 67.76 °, β = 76.59 °, γ = 76.06 °
Ca ×1 at 0.5527 0.4040 0.8971; neighbours 5 O at 2.25–2.51 Å
Ca ×1 at 0.4687 0.3360 0.2653; neighbours 6 O at 2.27–2.51 Å
Ca ×1 at 0.0041 0.2340 0.1944; neighbours 7 O at 2.32–2.66 Å
Ca ×1 at 0.9564 0.0266 0.5669; neighbours 7 O at 2.24–2.90 Å
Al ×1 at 0.1665 0.8191 0.9269; neighbours 4 O at 1.72–1.83 Å
Al ×1 at 0.5643 0.5715 0.5035; neighbours 4 O at 1.71–1.81 Å
H ×1 at 0.2219 0.1852 0.9389; neighbours 1 O at 0.98 Å
H ×1 at 0.7585 0.6224 0.1097; neighbours 1 O at 0.97 Å
H ×1 at 0.4436 0.9916 0.8606; neighbours 1 O at 0.97 Å
H ×1 at 0.6643 0.1088 0.1319; neighbours 1 O at 0.97 Å
H ×1 at 0.1961 0.2549 0.5693; neighbours 1 O at 0.97 Å
H ×1 at 0.7161 0.0326 0.3860; neighbours 1 O at 0.97 Å
H ×1 at 0.0156 0.4132 0.3931; neighbours 1 O at 1.00 Å
H ×1 at 0.2690 0.7663 0.5127; neighbours 1 O at 0.99 Å
H ×1 at 0.0405 0.5676 0.2112; neighbours 1 O at 0.96 Å
H ×1 at 0.9159 0.5772 0.7772; neighbours 1 O at 0.98 Å
H ×1 at 0.3285 0.0011 0.3665; neighbours 1 O at 0.98 Å
H ×1 at 0.4933 0.1164 0.6485; neighbours 1 O at 0.99 Å
H ×1 at 0.5714 0.2409 0.6890; neighbours 1 O at 0.98 Å
H ×1 at 0.3154 0.4872 0.6949; neighbours 1 O at 0.97 Å
H ×1 at 0.2127 0.9372 0.1001; neighbours 1 O at 0.99 Å
H ×1 at 0.6230 0.3354 0.4481; neighbours 1 O at 0.97 Å
H ×1 at 0.0260 0.7762 0.7663; neighbours 1 O at 0.97 Å
H ×1 at 0.7880 0.5284 0.0060; neighbours 1 O at 1.00 Å
H ×1 at 0.2387 0.5443 0.0588; neighbours 1 O at 0.98 Å
H ×1 at 0.0720 0.3731 0.9119; neighbours 1 O at 1.05 Å
H ×1 at 0.9660 0.6854 0.5639; neighbours 1 O at 0.97 Å
H ×1 at 0.3011 0.1274 0.4929; neighbours 1 O at 1.00 Å
C ×1 at 0.9145 0.8895 0.1650; neighbours 2 O at 1.29–1.36 Å
O ×1 at 0.2023 0.2892 0.9601; neighbours 2 H at 0.98–1.05 Å, 2 Ca at 2.48–2.51 Å
O ×1 at 0.7395 0.5176 0.1037; neighbours 2 H at 0.97–1.00 Å, 2 Ca at 2.51–2.60 Å
O ×1 at 0.3109 0.9691 0.9240; neighbours 1 H at 0.97 Å, 1 Al at 1.74 Å
O ×1 at 0.9607 0.8141 0.0766; neighbours 1 C at 1.29 Å, 1 Al at 1.83 Å
O ×1 at 0.2714 0.1381 0.5847; neighbours 2 H at 0.97–1.00 Å, 1 Ca at 2.50 Å
O ×1 at 0.7507 0.1361 0.3859; neighbours 1 H at 0.97 Å, 3 Ca at 2.32–2.41 Å
O ×1 at 0.9523 0.3895 0.4905; neighbours 1 H at 1.00 Å, 1 O at 1.47 Å, 1 Ca at 2.90 Å
O ×1 at 0.4181 0.7744 0.4611; neighbours 1 H at 0.99 Å, 1 Al at 1.71 Å
O ×1 at 0.1202 0.4533 0.2295; neighbours 1 H at 0.96 Å, 2 Ca at 2.27–2.37 Å
O ×1 at 0.8759 0.4883 0.8626; neighbours 1 H at 0.98 Å, 1 Ca at 2.25 Å
O ×1 at 0.2505 0.1170 0.3555; neighbours 1 H at 0.98 Å, 3 Ca at 2.38–2.59 Å
O ×1 at 0.6126 0.1237 0.6892; neighbours 2 H at 0.98 Å, 1 Ca at 2.42 Å
O ×1 at 0.4734 0.4590 0.6806; neighbours 1 H at 0.97 Å, 1 Al at 1.81 Å, 1 Ca at 2.36 Å
O ×1 at 0.5285 0.4444 0.4175; neighbours 1 H at 0.97 Å, 1 Al at 1.76 Å, 1 Ca at 2.31 Å
O ×1 at 0.0343 0.8716 0.7915; neighbours 1 H at 0.97 Å, 1 Al at 1.72 Å, 1 Ca at 2.39 Å
O ×1 at 0.3064 0.6084 0.9681; neighbours 1 H at 0.98 Å, 1 Al at 1.75 Å, 1 Ca at 2.30 Å
O ×1 at 0.0141 0.7455 0.6090; neighbours 1 H at 0.97 Å, 1 Ca at 2.24 Å
O ×1 at 0.6585 0.2310 0.0982; neighbours 1 H at 0.97 Å, 3 Ca at 2.27–2.66 Å
O ×1 at 0.0871 0.9519 0.1702; neighbours 1 H at 0.99 Å, 1 C at 1.36 Å, 1 Ca at 2.45 Å
O ×1 at 0.8498 0.5628 0.4879; neighbours 1 O at 1.47 Å, 1 Al at 1.78 Å
Volume 526.2 Å³ per formula unit, formation energy −1.595 eV/atom

### Ce3AlC
Space group Pm-3m (No. 221), 5 atoms in the conventional cell
Cell: a = 5.009 Å
Ce ×3 at 0.5000 0.0000 0.0000; neighbours 2 C at 2.50 Å, 14 Ce at 3.54–5.01 Å, 4 Al at 3.54 Å
Al ×1 at 0.5000 0.5000 0.5000; neighbours 12 Ce at 3.54 Å
C ×1 at 0.0000 0.0000 0.0000; neighbours 6 Ce at 2.50 Å
Volume 125.7 Å³ per formula unit, formation energy −0.277 eV/atom

* * *

### Ce4Ni4Al16C3
Space group Pmm2 (No. 25), 27 atoms in the conventional cell
Cell: a = 3.586 Å, b = 7.649 Å, c = 16.043 Å
Ce ×1 at 0.0000 0.5000 0.3852; neighbours 2 C at 2.64 Å, 2 Ni at 3.06 Å, 13 Al at 3.12–3.85 Å, 2 Ce at 3.59 Å
Ce ×1 at 0.5000 0.5000 0.8808; neighbours 2 Ni at 3.02 Å, 13 Al at 3.15–3.87 Å, 2 Ce at 3.59 Å
Ce ×1 at 0.5000 0.0000 0.1096; neighbours 2 C at 2.60 Å, 2 Ni at 3.06 Å, 13 Al at 3.07–3.86 Å, 2 Ce at 3.59 Å
Ce ×1 at 0.0000 0.0000 0.6104; neighbours 2 C at 2.66 Å, 2 Ni at 3.13 Å, 13 Al at 3.13–3.86 Å, 2 Ce at 3.59 Å
Al ×2 at 0.0000 0.3091 0.1865; neighbours 3 Ni at 2.42–2.67 Å, 5 Al at 2.75–2.92 Å, 3 Ce at 3.21–3.51 Å
Al ×2 at 0.5000 0.3022 0.6886; neighbours 3 Ni at 2.43–2.66 Å, 4 Al at 2.75–2.93 Å, 3 Ce at 3.18–3.43 Å
Al ×2 at 0.5000 0.1973 0.3049; neighbours 3 Ni at 2.43–2.60 Å, 5 Al at 2.75–3.02 Å, 3 Ce at 3.20–3.48 Å
Al ×2 at 0.0000 0.1973 0.8088; neighbours 3 Ni at 2.42–2.64 Å, 5 Al at 2.75–3.02 Å, 3 Ce at 3.15–3.52 Å
Al ×2 at 0.0000 0.2642 0.9969; neighbours 1 C at 2.02 Å, 4 Al at 2.86–2.98 Å, 4 Ce at 3.15–3.25 Å
Al ×2 at 0.5000 0.2495 0.4993; neighbours 2 C at 1.92 Å, 4 Al at 2.92–2.95 Å, 4 Ce at 3.17–3.20 Å
Al ×1 at 0.5000 0.5000 0.0790; neighbours 1 Ni at 2.43 Å, 8 Al at 2.86–2.89 Å, 3 Ce at 3.18–3.86 Å
Al ×1 at 0.0000 0.5000 0.5794; neighbours 2 C at 2.15 Å, 1 Ni at 2.40 Å, 8 Al at 2.92 Å, 3 Ce at 3.12–3.86 Å
Al ×1 at 0.0000 0.0000 0.4151; neighbours 2 C at 2.14 Å, 1 Ni at 2.42 Å, 8 Al at 2.94 Å, 3 Ce at 3.13–3.85 Å
Al ×1 at 0.5000 0.0000 0.9181; neighbours 2 C at 2.15 Å, 1 Ni at 2.37 Å, 8 Al at 2.93–2.98 Å, 3 Ce at 3.07–3.87 Å
Ni ×1 at 0.5000 0.5000 0.2306; neighbours 7 Al at 2.42–2.60 Å, 2 Ce at 3.06 Å
Ni ×1 at 0.0000 0.5000 0.7292; neighbours 7 Al at 2.40–2.64 Å, 2 Ce at 3.02 Å
Ni ×1 at 0.0000 0.0000 0.2643; neighbours 7 Al at 2.42–2.67 Å, 2 Ce at 3.06 Å
Ni ×1 at 0.5000 0.0000 0.7706; neighbours 7 Al at 2.37–2.66 Å, 2 Ce at 3.13 Å
C ×1 at 0.5000 0.5000 0.5057; neighbours 4 Al at 1.92–2.15 Å, 2 Ce at 2.64 Å
C ×1 at 0.5000 0.0000 0.4879; neighbours 4 Al at 1.92–2.14 Å, 2 Ce at 2.66 Å
C ×1 at 0.0000 0.0000 0.9920; neighbours 4 Al at 2.02–2.15 Å, 2 Ce at 2.60 Å
Volume 440.1 Å³ per formula unit, formation energy -0.387 eV/atom

### LiAlC16Cl12O4F24
Space group P2_1 (No. 4), 116 atoms in the conventional cell
Cell: a = 10.604 Å, b = 13.481 Å, c = 11.730 Å, β = 92.80 °
Li ×2 at 0.5436 0.3655 0.1559; neighbours 2 O at 2.01 Å, 2 F at 2.10–2.31 Å, 2 Cl at 2.46–2.70 Å
Al ×2 at 0.6777 0.5367 0.1808; neighbours 4 O at 1.71–1.80 Å
C ×2 at 0.3894 0.5332 0.1750; neighbours 1 O at 1.37 Å, 3 C at 1.57–1.58 Å
C ×2 at 0.3563 0.5028 0.3004; neighbours 1 C at 1.58 Å, 3 Cl at 1.76–1.79 Å
C ×2 at 0.3094 0.4707 0.0834; neighbours 3 F at 1.32–1.35 Å, 1 C at 1.58 Å
C ×2 at 0.3569 0.6449 0.1515; neighbours 3 F at 1.32 Å, 1 C at 1.57 Å
C ×2 at 0.7790 0.7192 0.2900; neighbours 1 O at 1.36 Å, 3 C at 1.57–1.59 Å
C ×2 at 0.7332 0.7679 0.4041; neighbours 1 C at 1.59 Å, 3 Cl at 1.76 Å
C ×2 at 0.7486 0.7887 0.1847; neighbours 3 F at 1.33 Å, 1 C at 1.57 Å
C ×2 at 0.9259 0.7030 0.2983; neighbours 3 F at 1.33 Å, 1 C at 1.57 Å
C ×2 at 0.7911 0.3573 0.2986; neighbours 1 O at 1.37 Å, 3 C at 1.57–1.59 Å
C ×2 at 0.7374 0.2478 0.3109; neighbours 1 C at 1.59 Å, 3 Cl at 1.76–1.79 Å
C ×2 at 0.8177 0.4048 0.4196; neighbours 3 F at 1.32 Å, 1 C at 1.57 Å
C ×2 at 0.9198 0.3544 0.2378; neighbours 3 F at 1.33 Å, 1 C at 1.57 Å
C ×2 at 0.7348 0.5387 0.9342; neighbours 1 O at 1.35 Å, 3 C at 1.57–1.59 Å
C ×2 at 0.8693 0.5059 0.8933; neighbours 1 C at 1.59 Å, 3 Cl at 1.76–1.78 Å
C ×2 at 0.6308 0.4596 0.8999; neighbours 3 F at 1.32–1.35 Å, 1 C at 1.57 Å
C ×2 at 0.6935 0.6389 0.8740; neighbours 3 F at 1.32 Å, 1 C at 1.58 Å
Cl ×2 at 0.3628 0.3706 0.3098; neighbours 1 C at 1.79 Å, 1 Li at 2.70 Å
Cl ×2 at 0.2068 0.5441 0.3379; neighbours 1 C at 1.76 Å
Cl ×2 at 0.4719 0.5496 0.3986; neighbours 1 C at 1.76 Å
Cl ×2 at 0.6656 0.2105 0.1764; neighbours 1 C at 1.79 Å, 1 Li at 2.46 Å
Cl ×2 at 0.6184 0.2438 0.4109; neighbours 1 C at 1.76 Å
Cl ×2 at 0.8538 0.1598 0.3503; neighbours 1 C at 1.76 Å
Cl ×2 at 0.9877 0.5794 0.9620; neighbours 1 C at 1.76 Å
Cl ×2 at 0.8813 0.5172 0.7432; neighbours 1 C at 1.78 Å
Cl ×2 at 0.8981 0.3813 0.9315; neighbours 1 C at 1.76 Å
Cl ×2 at 0.7302 0.6766 0.5128; neighbours 1 C at 1.77 Å
Cl ×2 at 0.5777 0.8149 0.3836; neighbours 1 C at 1.77 Å
Cl ×2 at 0.8321 0.8661 0.4522; neighbours 1 C at 1.76 Å
O ×2 at 0.7043 0.4140 0.2370; neighbours 1 C at 1.37 Å, 1 Al at 1.80 Å, 1 Li at 2.02 Å
O ×2 at 0.5132 0.5126 0.1580; neighbours 1 C at 1.37 Å, 1 Al at 1.78 Å, 1 Li at 2.01 Å
O ×2 at 0.7199 0.6308 0.2732; neighbours 1 C at 1.36 Å, 1 Al at 1.71 Å
O ×2 at 0.7400 0.5516 0.0484; neighbours 1 C at 1.35 Å, 1 Al at 1.73 Å
F ×2 at 0.3710 0.3852 0.0631; neighbours 1 C at 1.35 Å, 1 Li at 2.10 Å
F ×2 at 0.1955 0.4471 0.1147; neighbours 1 C at 1.32 Å
F ×2 at 0.2981 0.5182 0.9848; neighbours 1 C at 1.32 Å
F ×2 at 0.2344 0.6575 0.1244; neighbours 1 C at 1.33 Å
F ×2 at 0.4214 0.6766 0.0644; neighbours 1 C at 1.33 Å
F ×2 at 0.3869 0.7021 0.2403; neighbours 1 C at 1.32 Å
F ×2 at 0.6291 0.3876 0.9799; neighbours 1 C at 1.35 Å, 1 Li at 2.31 Å
F ×2 at 0.5170 0.5011 0.8970; neighbours 1 C at 1.33 Å
F ×2 at 0.6455 0.4161 0.8006; neighbours 1 C at 1.32 Å
F ×2 at 0.6418 0.6245 0.7691; neighbours 1 C at 1.34 Å
F ×2 at 0.6069 0.6835 0.9346; neighbours 1 C at 1.33 Å
F ×2 at 0.7884 0.7019 0.8657; neighbours 1 C at 1.32 Å
F ×2 at 0.8200 0.7639 0.0987; neighbours 1 C at 1.33 Å
F ×2 at 0.6290 0.7773 0.1476; neighbours 1 C at 1.33 Å
F ×2 at 0.7679 0.8842 0.2070; neighbours 1 C at 1.33 Å
F ×2 at 0.9893 0.7853 0.2762; neighbours 1 C at 1.33 Å
F ×2 at 0.9563 0.6349 0.2226; neighbours 1 C at 1.33 Å
F ×2 at 0.9671 0.6707 0.4007; neighbours 1 C at 1.33 Å
F ×2 at 0.8676 0.3408 0.4950; neighbours 1 C at 1.33 Å
F ×2 at 0.8983 0.4803 0.4117; neighbours 1 C at 1.34 Å
F ×2 at 0.7130 0.4411 0.4603; neighbours 1 C at 1.32 Å
F ×2 at 0.9397 0.4426 0.1916; neighbours 1 C at 1.33 Å
F ×2 at 0.9186 0.2872 0.1551; neighbours 1 C at 1.33 Å
F ×2 at 0.0170 0.3343 0.3098; neighbours 1 C at 1.33 Å
Volume 837.4 Å³ per formula unit, formation energy -1.277 eV/atom

### AlH18C6N2Cl3
Space group Pnma (No. 62), 120 atoms in the conventional cell
Cell: a = 9.525 Å, b = 9.798 Å, c = 12.731 Å
Al ×4 at 0.7055 0.2500 0.4746; neighbours 2 N at 2.14 Å, 3 Cl at 2.17 Å
H ×4 at 0.4833 0.2500 0.2074; neighbours 1 C at 1.09 Å
H ×8 at 0.6379 0.1592 0.2426; neighbours 1 C at 1.09 Å
H ×8 at 0.5032 0.0361 0.3732; neighbours 1 C at 1.09 Å
H ×8 at 0.3971 0.1281 0.4631; neighbours 1 C at 1.09 Å
H ×8 at 0.3563 0.1292 0.3265; neighbours 1 C at 1.09 Å
H ×4 at 0.0996 0.2500 0.5878; neighbours 1 C at 1.09 Å
H ×8 at 0.0240 0.1591 0.4812; neighbours 1 C at 1.09 Å
H ×8 at 0.8780 0.4633 0.6041; neighbours 1 C at 1.09 Å
H ×8 at 0.9651 0.3707 0.7050; neighbours 1 C at 1.09 Å
H ×8 at 0.7787 0.3717 0.6990; neighbours 1 C at 1.09 Å
C ×8 at 0.4410 0.1279 0.3844; neighbours 3 H at 1.09 Å, 1 N at 1.48 Å
C ×4 at 0.5757 0.2500 0.2580; neighbours 3 H at 1.09 Å, 1 N at 1.48 Å
C ×4 at 0.0154 0.2500 0.5296; neighbours 3 H at 1.09 Å, 1 N at 1.48 Å
C ×8 at 0.8744 0.3721 0.6526; neighbours 3 H at 1.09 Å, 1 N at 1.48 Å
N ×4 at 0.5306 0.2500 0.3693; neighbours 3 C at 1.48 Å, 1 Al at 2.14 Å
N ×4 at 0.8776 0.2500 0.5838; neighbours 3 C at 1.48 Å, 1 Al at 2.15 Å
Cl ×4 at 0.5600 0.2500 0.6062; neighbours 1 Al at 2.17 Å
Cl ×8 at 0.7809 0.4404 0.4065; neighbours 1 Al at 2.18 Å
Volume 297.0 Å³ per formula unit, formation energy -0.421 eV/atom

### AlHSi2C6NCl3
Space group Pbca (No. 61), 112 atoms in the conventional cell
Cell: a = 9.136 Å, b = 16.719 Å, c = 15.954 Å
Al ×8 at 0.5526 0.8821 0.3236; neighbours 1 N at 1.80 Å, 3 Cl at 2.09–2.30 Å
Si ×8 at 0.5436 0.8473 0.5434; neighbours 3 C at 1.94–1.99 Å
Si ×8 at 0.8653 0.9265 0.3917; neighbours 1 N at 1.65 Å, 2 C at 1.85 Å, 1 Cl at 2.21 Å
H ×8 at 0.6617 0.0032 0.3740; neighbours 1 N at 1.04 Å
C ×8 at 0.3908 0.8087 0.6212; neighbours 2 C at 1.29–1.39 Å, 1 Si at 1.98 Å
C ×8 at 0.4541 0.7467 0.5759; neighbours 2 C at 1.33–1.39 Å, 1 Si at 1.94 Å
C ×8 at 0.9792 0.9642 0.4794; neighbours 2 C at 1.36–1.42 Å, 1 Si at 1.85 Å
C ×8 at 0.9483 0.8327 0.4317; neighbours 2 C at 1.33–1.45 Å, 1 Si at 1.85 Å
C ×8 at 0.3991 0.8855 0.6273; neighbours 1 C at 1.29 Å, 1 Si at 1.99 Å
C ×8 at 0.0198 0.8866 0.4897; neighbours 2 C at 1.36–1.45 Å
N ×8 at 0.6908 0.9430 0.3719; neighbours 1 H at 1.04 Å, 1 Si at 1.65 Å, 1 Al at 1.80 Å
Cl ×8 at 0.3623 0.8699 0.4010; neighbours 1 Al at 2.14 Å
Cl ×8 at 0.6242 0.7737 0.2730; neighbours 1 Al at 2.09 Å
Cl ×8 at 0.4921 0.9690 0.2176; neighbours 1 Si at 2.21 Å, 1 Al at 2.30 Å
Volume 304.6 Å³ per formula unit, formation energy 0.150 eV/atom